## Relaxed crystal structures (calculated, from a machine-learned potential, ±1.2 kcal/mol per atom)

### YLuO3
Space group P6_3/mmc (No. 194), 10 atoms in the conventional cell
Cell: a = 3.644 Å, c = 12.641 Å
Y ×2 at 0.0000 0.0000 0.5000; neighbours 8 O at 2.32–3.16 Å
Lu ×2 at 0.6667 0.3333 0.7500; neighbours 5 O at 2.10–2.17 Å
O ×4 at 0.6667 0.3333 0.5780; neighbours 1 Lu at 2.17 Å, 3 Y at 2.32 Å
O ×2 at 0.0000 0.0000 0.7500; neighbours 3 Lu at 2.10 Å, 2 Y at 3.16 Å
Volume 72.7 Å³ per formula unit, formation energy -449 kcal/mol
Same arrangement of atoms: YWO3, ScGaO3, YScO3, YCrO3

### Cd2Cu2P2SO17
Space group P2_1 (No. 4), 96 atoms in the conventional cell
Cell: a = 6.004 Å, b = 10.635 Å, c = 20.821 Å, β = 93.45 °
Cd ×2 at 0.7458 0.4092 0.3596; neighbours 6 O at 2.15–2.58 Å
Cd ×2 at 0.8111 0.5875 0.8459; neighbours 6 O at 2.12–2.61 Å
Cd ×2 at 0.7765 0.5969 0.1428; neighbours 6 O at 2.14–2.59 Å
Cd ×2 at 0.6943 0.4126 0.6559; neighbours 5 O at 2.12–2.36 Å
Cu ×2 at 0.1114 0.6001 0.3054; neighbours 4 O at 1.83–1.91 Å
Cu ×2 at 0.3981 0.3976 0.8095; neighbours 4 O at 1.84–1.92 Å
Cu ×2 at 0.3837 0.4031 0.1933; neighbours 4 O at 1.80–1.85 Å
Cu ×2 at 0.0955 0.6086 0.6932; neighbours 4 O at 1.84–1.93 Å
P ×2 at 0.5946 0.6733 0.2877; neighbours 4 O at 1.50–1.56 Å
P ×2 at 0.9133 0.3200 0.7937; neighbours 4 O at 1.50–1.56 Å
P ×2 at 0.8989 0.3252 0.2060; neighbours 4 O at 1.49–1.57 Å
P ×2 at 0.5780 0.6851 0.7071; neighbours 4 O at 1.49–1.57 Å
S ×2 at 0.5296 0.4850 0.4997; neighbours 4 O at 1.45–1.48 Å
S ×2 at 0.9615 0.5049 0.0028; neighbours 4 O at 1.45–1.48 Å
O ×2 at 0.3185 0.5580 0.4942; neighbours 1 S at 1.48 Å
O ×2 at 0.1490 0.4146 0.0125; neighbours 1 S at 1.48 Å
O ×2 at 0.4267 0.3588 0.4944; neighbours 1 S at 1.48 Å
O ×2 at 0.0960 0.6213 0.0090; neighbours 1 S at 1.48 Å
O ×2 at 0.6729 0.5133 0.4477; neighbours 1 S at 1.46 Å, 1 Cd at 2.21 Å
O ×2 at 0.8451 0.4905 0.9401; neighbours 1 S at 1.45 Å, 1 Cd at 2.22 Å
O ×2 at 0.8022 0.4929 0.0527; neighbours 1 S at 1.46 Å, 1 Cd at 2.19 Å
O ×2 at 0.6523 0.5060 0.5611; neighbours 1 S at 1.45 Å, 1 Cd at 2.21 Å
O ×2 at 0.5617 0.7770 0.3349; neighbours 1 P at 1.50 Å, 1 Cd at 2.12 Å
O ×2 at 0.9370 0.2162 0.8424; neighbours 1 P at 1.50 Å, 1 Cd at 2.14 Å
O ×2 at 0.9276 0.2206 0.1593; neighbours 1 P at 1.49 Å, 1 Cd at 2.12 Å
O ×2 at 0.5354 0.7864 0.6583; neighbours 1 P at 1.49 Å, 1 Cd at 2.15 Å
O ×2 at 0.4072 0.5736 0.2834; neighbours 1 P at 1.55 Å, 1 Cu at 1.88 Å
O ×2 at 0.0917 0.4254 0.8018; neighbours 1 P at 1.55 Å, 1 Cu at 1.86 Å, 1 Cd at 2.61 Å
O ×2 at 0.0833 0.4293 0.2039; neighbours 1 P at 1.57 Å, 1 Cu at 1.85 Å
O ×2 at 0.4005 0.5801 0.7074; neighbours 1 P at 1.54 Å, 1 Cu at 1.86 Å
O ×2 at 0.6303 0.7265 0.2193; neighbours 1 P at 1.56 Å, 1 Cu at 1.92 Å, 1 Cd at 2.32 Å
O ×2 at 0.8986 0.2703 0.7239; neighbours 1 P at 1.54 Å, 1 Cu at 1.91 Å, 1 Cd at 2.36 Å
O ×2 at 0.8804 0.2794 0.2754; neighbours 1 P at 1.54 Å, 1 Cu at 1.93 Å, 1 Cd at 2.41 Å
O ×2 at 0.6165 0.7402 0.7767; neighbours 1 P at 1.57 Å, 1 Cu at 1.84 Å, 1 Cd at 2.42 Å
O ×2 at 0.7998 0.5892 0.3064; neighbours 1 P at 1.55 Å, 1 Cu at 1.88 Å, 1 Cd at 2.25 Å
O ×2 at 0.7035 0.4038 0.8000; neighbours 1 P at 1.56 Å, 1 Cu at 1.86 Å, 1 Cd at 2.25 Å
O ×2 at 0.6897 0.4093 0.1872; neighbours 1 P at 1.57 Å, 1 Cu at 1.85 Å, 1 Cd at 2.27 Å
O ×2 at 0.7863 0.6030 0.6977; neighbours 1 P at 1.55 Å, 1 Cu at 1.87 Å, 1 Cd at 2.26 Å
O ×2 at 0.1176 0.4696 0.3630; neighbours 1 Cu at 1.83 Å, 1 Cd at 2.32 Å
O ×2 at 0.4412 0.5380 0.8606; neighbours 1 Cu at 1.84 Å, 1 Cd at 2.32 Å
O ×2 at 0.3814 0.5331 0.1380; neighbours 1 Cu at 1.80 Å, 1 Cd at 2.46 Å
O ×2 at 0.0627 0.4684 0.6414; neighbours 1 Cu at 1.84 Å, 1 Cd at 2.33 Å
O ×2 at 0.0314 0.7794 0.4812; neighbours 1 O at 1.25 Å
O ×2 at 0.4519 0.2698 0.9191; neighbours 1 O at 1.28 Å, 1 Cd at 2.59 Å
O ×2 at 0.4675 0.2200 0.0196; neighbours 1 O at 1.25 Å
O ×2 at 0.0406 0.7288 0.5813; neighbours 1 O at 1.28 Å, 1 Cd at 2.58 Å
O ×2 at 0.0341 0.2077 0.4766; neighbours 2 O at 1.25–1.28 Å
O ×2 at 0.4706 0.7912 0.0235; neighbours 2 O at 1.25–1.28 Å
Volume 331.8 Å³ per formula unit, formation energy -615 kcal/mol

### SmRu2Si2
Space group I4/mmm (No. 139), 10 atoms in the conventional cell
Cell: a = 4.176 Å, c = 9.560 Å
Sm ×2 at 0.5000 0.5000 0.5000; neighbours 8 Ru at 3.17 Å, 10 Si at 3.22–3.50 Å, 4 Sm at 4.18 Å
Si ×4 at 0.5000 0.5000 0.1337; neighbours 4 Ru at 2.37 Å, 1 Si at 2.56 Å, 5 Sm at 3.22–3.50 Å
Ru ×4 at 0.5000 0.0000 0.2500; neighbours 4 Si at 2.37 Å, 4 Ru at 2.95 Å, 4 Sm at 3.17 Å
Volume 83.4 Å³ per formula unit, formation energy -103 kcal/mol
Same arrangement of atoms: BaAg2Ge2, YNi2Si2, CeNi2Si2, NdPd2Si2


## Relaxed crystal structures (±6 kJ/mol per atom)

### U3Al2Ge3
Space group I4cm (No. 108), 32 atoms in the conventional cell
Cell: a = 7.730 Å, c = 11.090 Å
U ×8 at 0.3420 0.8420 0.4808
U ×4 at 0.0000 0.0000 0.2539
Al ×8 at 0.3632 0.8632 0.1684
Ge ×8 at 0.1513 0.6513 0.2915
Ge ×4 at 0.0000 0.0000 0.0052
Volume 165.7 Å³ per formula unit, formation energy -350 kJ/mol
Same arrangement of atoms: U3Ga2Ge3, U3Al2Si3, Tm3Ga2Ge3, U3Ga2Si3

### NaCaP3O9
Space group P-1 (No. 2), 28 atoms in the conventional cell
Cell: a = 6.706 Å, b = 6.910 Å, c = 7.596 Å, α = 83.57 °, β = 81.25 °, γ = 82.82 °
Na ×2 at 0.4651 0.3739 0.3407
Ca ×2 at 0.0134 0.7251 0.6370
P ×2 at 0.8325 0.7983 0.2752
P ×2 at 0.8102 0.3349 0.9481
P ×2 at 0.6157 0.1145 0.7208
O ×2 at 0.0814 0.0424 0.6561
O ×2 at 0.3780 0.1356 0.7905
O ×2 at 0.1723 0.3830 0.5962
O ×2 at 0.0431 0.2443 0.9148
O ×2 at 0.7616 0.3440 0.1441
O ×2 at 0.7848 0.5149 0.8244
O ×2 at 0.6917 0.1680 0.8966
O ×2 at 0.6600 0.2677 0.5698
O ×2 at 0.6807 0.9058 0.6968
Volume 171.8 Å³ per formula unit, formation energy -3712 kJ/mol

### TiS5Cl2O6
Space group P-1 (No. 2), 28 atoms in the conventional cell
Cell: a = 7.957 Å, b = 8.484 Å, c = 8.661 Å, α = 71.09 °, β = 85.31 °, γ = 68.51 °
Ti ×2 at 0.5708 0.4546 0.1556
S ×2 at 0.3672 0.8094 0.2760
S ×2 at 0.8851 0.0882 0.1300
S ×2 at 0.8802 0.8350 0.2692
S ×2 at 0.0141 0.4405 0.1213
S ×2 at 0.4872 0.2374 0.5124
Cl ×2 at 0.3915 0.0543 0.1837
Cl ×2 at 0.9379 0.8274 0.5050
O ×2 at 0.4787 0.7149 0.1626
O ×2 at 0.7129 0.2097 0.1986
O ×2 at 0.0413 0.7099 0.2216
O ×2 at 0.8314 0.4871 0.1901
O ×2 at 0.5147 0.4077 0.3867
O ×2 at 0.3716 0.4637 0.0682
Volume 257.1 Å³ per formula unit, formation energy -1354 kJ/mol

### Mo3Co3C
Space group Fd-3m (No. 227), 112 atoms in the conventional cell, origin choice 2
Cell: a = 11.009 Å
Co ×16 at 0.5000 0.7500 0.7500
Co ×32 at 0.7946 0.4554 0.9554
Mo ×48 at 0.8750 0.3750 0.1761
C ×16 at 0.5000 0.7500 0.2500
Volume 83.4 Å³ per formula unit, formation energy -39 kJ/mol
Same arrangement of atoms: Nb3Ni3C, Ta3Co3C, W3Ni3C, Ti3Zn3C